## Solid-state reactions, energies at 0 K (calculated)

2 KBr + Rb2O → K2O + 2 RbBr   −0.30 ± 0.12 eV
SrO + BaF2 → SrF2 + BaO   0.23 ± 0.08 eV
K2Se + BaTe → K2Te + BaSe   −0.30 ± 0.15 eV
2 Lu2S3 + 3 ZrBr4 → 4 LuBr3 + 3 ZrS2   −2.48 ± 0.6 eV
YN + LaCl3 → YCl3 + LaN   1.63 ± 0.2 eV
3 BaTe + 2 YCl3 → 3 BaCl2 + Y2Te3   −1.60 ± 0.4 eV
CaF2 + BaSe → CaSe + BaF2   0.35 ± 0.15 eV
3 Cs2S + Ga2Te3 → 3 Cs2Te + Ga2S3   −2.09 ± 0.4 eV
Rb2Te + 2 AgI → 2 RbI + Ag2Te   −2.44 ± 0.2 eV
2 SrO + HfBr4 → 2 SrBr2 + HfO2   −6.71 ± 0.15 eV

K2S + Ag2Te = K2Te + Ag2S   0.24 ± 0.18 eV
2 AgF + SrS = Ag2S + SrF2   -3.87 ± 0.14 eV

3 BaF2 + Y2Se3 ⟶ 3 BaSe + 2 YF3
Formation energies (eV): BaF2 −12.58; Y2Se3 −10.98; BaSe −4.79; YF3 −17.97.
ΔE = 3×(−4.79) + 2×(−17.97) − 3×(−12.58) − 1×(−10.98) = −1.59 ± 0.4 eV

3 Li2S + 2 NdI3 ⟶ 6 LiI + Nd2S3
Formation energies (eV): Li2S −4.63; NdI3 −6.16; LiI −2.82; Nd2S3 −12.11.
ΔE = 6×(−2.82) + 1×(−12.11) − 3×(−4.63) − 2×(−6.16) = −2.82 ± 0.4 eV

6 CsBr + Sc2Se3 ⟶ 3 Cs2Se + 2 ScBr3
Formation energies (eV): CsBr −4.146; Sc2Se3 −9.849; Cs2Se −3.876; ScBr3 −7.370.
ΔE = 3×(−3.876) + 2×(−7.370) − 6×(−4.146) − 1×(−9.849) ≈ 8.36 ± 0.5 eV

4 LaF3 + 3 HfI4 = 4 LaI3 + 3 HfF4   -31 ± 5 kcal/mol
4 ScCl3 + 3 ZrS2 = 2 Sc2S3 + 3 ZrCl4   51 ± 13 kcal/mol

Ag2Se + BaO = Ag2O + BaSe   1.01 ± 0.15 eV
2 Cs2S + HfCl4 = 4 CsCl + HfS2   -5.86 ± 0.3 eV
3 BaF2 + 2 LuBr3 = 3 BaBr2 + 2 LuF3   -4.46 ± 0.12 eV
Ca3N2 + Y2S3 = 3 CaS + 2 YN   -6.09 ± 0.3 eV

3 CdTe + Al2O3 → 3 CdO + Al2Te3
Formation energies (eV): CdTe -1.063; Al2O3 -17.463; CdO -2.662; Al2Te3 -2.827.
ΔE = 3×(-2.662) + 1×(-2.827) − 3×(-1.063) − 1×(-17.463) ≈ 9.84 ± 0.3 eV

Be3N2 + Sc2Se3 → 3 BeSe + 2 ScN
Formation energies (eV): Be3N2 -6.229; Sc2Se3 -9.849; BeSe -2.106; ScN -4.271.
ΔE = 3×(-2.106) + 2×(-4.271) − 1×(-6.229) − 1×(-9.849) ≈ 1.22 ± 0.3 eV

3 CdCl2 + 2 AlBr3 → 3 CdBr2 + 2 AlCl3
Formation energies (eV): CdCl2 -4.09; AlBr3 -5.15; CdBr2 -3.16; AlCl3 -7.37.
ΔE = 3×(-3.16) + 2×(-7.37) − 3×(-4.09) − 2×(-5.15) = -1.65 ± 0.12 eV

2 AlCl3 + La2Te3 → Al2Te3 + 2 LaCl3
Formation energies (eV): AlCl3 -7.37; La2Te3 -9.14; Al2Te3 -2.83; LaCl3 -11.15.
ΔE = 1×(-2.83) + 2×(-11.15) − 2×(-7.37) − 1×(-9.14) = -1.25 ± 0.4 eV